Crystal structure (computed, ±0.7 kcal/mol per atom)

Li4MnO3
Space group P-1 (No. 2), 16 atoms in the conventional cell
Cell: a = 4.632 Å, b = 5.730 Å, c = 6.743 Å, α = 72.33 °, β = 89.88 °, γ = 66.26 °
Li ×2 at 0.4446 0.7011 0.5064; neighbours 3 O at 1.82–2.01 Å
Li ×2 at 0.8507 0.7030 0.0010; neighbours 3 O at 1.82–2.02 Å
Li ×2 at 0.3995 0.6452 0.1228; neighbours 4 O at 1.90–2.18 Å
Li ×2 at 0.9565 0.6434 0.6228; neighbours 4 O at 1.90–2.20 Å
Mn ×2 at 0.7673 0.9986 0.2501; neighbours 4 O at 2.04–2.09 Å
O ×2 at 0.1644 0.6421 0.3540; neighbours 5 Li at 1.85–2.05 Å, 1 Mn at 2.04 Å
O ×2 at 0.1949 0.6422 0.8530; neighbours 5 Li at 1.85–2.06 Å, 1 Mn at 2.04 Å
O ×1 at 0.5000 0.0000 0.5000; neighbours 4 Li at 1.82–2.20 Å, 2 Mn at 2.09 Å
O ×1 at 0.5000 0.0000 0.0000; neighbours 4 Li at 1.82–2.18 Å, 2 Mn at 2.09 Å
Volume 77.3 Å³ per formula unit, formation energy −370 kcal/mol


Crystal structures (±3 kJ/mol per atom)

Li3Mn2O5
Space group C2/m (No. 12), 40 atoms in the conventional cell
Cell: a = 5.120 Å, b = 14.048 Å, c = 5.098 Å, β = 112.21 °
Li ×2 at 0.0000 0.0000 0.5000
Li ×2 at 0.5000 0.0000 0.0000
Li ×4 at 0.5000 0.6975 0.5000
Li ×4 at 0.5000 0.9034 0.5000
Mn ×4 at 0.0000 0.9008 0.0000
Mn ×4 at 0.5000 0.8017 0.0000
O ×4 at 0.2203 0.0000 0.2348
O ×8 at 0.7257 0.6976 0.2348
O ×8 at 0.7600 0.8954 0.2140
Volume 84.9 Å³ per formula unit, formation energy -2107 kJ/mol

Li4Mn7O16
Space group C2/m (No. 12), 54 atoms in the conventional cell
Cell: a = 9.770 Å, b = 11.221 Å, c = 5.047 Å, β = 109.38 °
Li ×4 at 0.2543 0.0000 0.9952
Li ×4 at 0.5000 0.3743 0.0000
Mn ×8 at 0.2456 0.1236 0.5066
Mn ×4 at 0.5000 0.2556 0.5000
Mn ×2 at 0.5000 0.0000 0.5000
O ×8 at 0.3726 0.3666 0.2782
O ×4 at 0.1458 0.0000 0.2729
O ×8 at 0.3810 0.1232 0.2984
O ×8 at 0.3716 0.2549 0.7095
O ×4 at 0.3678 0.0000 0.7156
Volume 261.0 Å³ per formula unit, formation energy -5089 kJ/mol

Li7Mn5O12
Space group P-1 (No. 2), 48 atoms in the conventional cell
Cell: a = 5.864 Å, b = 5.866 Å, c = 12.627 Å, α = 102.75 °, β = 102.85 °, γ = 91.79 °
Li ×1 at 0.0000 0.0000 0.0000
Li ×1 at 0.5000 0.5000 0.5000
Li ×1 at 0.0000 0.5000 0.0000
Li ×1 at 0.5000 0.0000 0.5000
Li ×1 at 0.5000 0.0000 0.0000
Li ×1 at 0.0000 0.5000 0.5000
Li ×2 at 0.8158 0.8528 0.1667
Li ×2 at 0.3096 0.3505 0.6593
Li ×2 at 0.1666 0.6709 0.8372
Li ×2 at 0.6723 0.1757 0.3391
Mn ×1 at 0.0000 0.0000 0.5000
Mn ×1 at 0.5000 0.5000 0.0000
Mn ×2 at 0.6548 0.6702 0.8333
Mn ×2 at 0.1590 0.1762 0.3339
Mn ×2 at 0.6648 0.1641 0.8343
Mn ×2 at 0.1654 0.6682 0.3352
O ×2 at 0.3764 0.9238 0.3256
O ×2 at 0.8761 0.4220 0.8280
O ×2 at 0.7323 0.7320 0.9934
O ×2 at 0.2307 0.2323 0.4916
O ×2 at 0.5528 0.0899 0.1671
O ×2 at 0.0512 0.5828 0.6680
O ×2 at 0.7240 0.2682 0.9915
O ×2 at 0.2277 0.7691 0.4925
O ×2 at 0.5799 0.5576 0.1581
O ×2 at 0.0964 0.0804 0.6593
O ×2 at 0.4284 0.4175 0.3241
O ×2 at 0.9040 0.8900 0.8314
Volume 205.8 Å³ per formula unit, formation energy -5033 kJ/mol

Li3Mn10O20
Space group P1 (No. 1), 66 atoms in the conventional cell
Cell: a = 5.724 Å, b = 5.762 Å, c = 23.545 Å, α = 89.74 °, β = 83.54 °, γ = 60.33 °
Li: neighbours 4 O at 1.86–2.05 Å
Mn: neighbours 4 to 6 O at 1.78–2.10 Å, 0 to 2 Mn at 2.76–2.80 Å
O: neighbours 2 to 4 Mn at 1.78–2.10 Å, 0 to 1 Li at 1.86–2.05 Å
Volume 334.7 Å³ per formula unit, formation energy -6144 kJ/mol

Li5Mn3O8
Space group P-1 (No. 2), 32 atoms in the conventional cell
Cell: a = 4.899 Å, b = 7.582 Å, c = 7.683 Å, α = 98.38 °, β = 101.33 °, γ = 102.86 °
Li ×1 at 0.0000 0.5000 0.5000
Li ×1 at 0.0000 0.0000 0.0000
Li ×2 at 0.0043 0.2466 0.7484
Li ×2 at 0.5054 0.7500 0.7526
Li ×2 at 0.5085 0.3781 0.6212
Li ×2 at 0.4952 0.8878 0.1234
Mn ×1 at 0.5000 0.0000 0.5000
Mn ×1 at 0.5000 0.5000 0.0000
Mn ×2 at 0.9928 0.3694 0.1254
Mn ×2 at 0.0063 0.8723 0.6284
O ×2 at 0.7873 0.6287 0.6444
O ×2 at 0.7659 0.1404 0.1151
O ×2 at 0.7576 0.3911 0.8917
O ×2 at 0.7357 0.8894 0.3749
O ×2 at 0.2464 0.2719 0.0053
O ×2 at 0.2534 0.7683 0.5050
O ×2 at 0.2565 0.5052 0.7752
O ×2 at 0.2514 0.0080 0.2764
Volume 133.7 Å³ per formula unit, formation energy -3373 kJ/mol

Li8Mn2O7
Space group P2_1/c (No. 14), 68 atoms in the conventional cell
Cell: a = 7.515 Å, b = 9.905 Å, c = 9.456 Å, β = 111.44 °
Li ×4 at 0.9031 0.5270 0.0777
Li ×4 at 0.8850 0.5165 0.3687
Li ×4 at 0.9202 0.2553 0.4655
Li ×4 at 0.7270 0.0400 0.3063
Li ×4 at 0.7088 0.7195 0.4065
Li ×4 at 0.5775 0.5182 0.1325
Li ×4 at 0.6519 0.4919 0.4814
Li ×4 at 0.4875 0.7618 0.1167
Mn ×4 at 0.8918 0.7912 0.2187
Mn ×4 at 0.6971 0.2764 0.1628
O ×4 at 0.8961 0.9005 0.0582
O ×4 at 0.9061 0.1686 0.2858
O ×4 at 0.8782 0.8849 0.3858
O ×4 at 0.7292 0.6587 0.2233
O ×4 at 0.6678 0.3879 0.3098
O ×4 at 0.5313 0.1384 0.0691
O ×4 at 0.6634 0.1026 0.4987
Volume 163.8 Å³ per formula unit, formation energy -3292 kJ/mol


Crystal structures (±0.05 eV per atom)

### Li7Mn5O12
Space group P-1 (No. 2), 24 atoms in the conventional cell
Cell: a = 2.919 Å, b = 6.345 Å, c = 11.835 Å, α = 102.70 °, β = 93.75 °, γ = 102.94 °
Li ×2 at 0.6565 0.8341 0.9216
Li ×2 at 0.9420 0.4966 0.2619
Li ×2 at 0.6365 0.8154 0.4162
Li ×1 at 0.0000 0.5000 0.5000
Mn ×2 at 0.7013 0.8239 0.6581
Mn ×1 at 0.0000 0.5000 0.0000
Mn ×2 at 0.6277 0.8288 0.1725
O ×2 at 0.2368 0.8488 0.7752
O ×2 at 0.4642 0.5086 0.1224
O ×2 at 0.8241 0.1769 0.9549
O ×2 at 0.1026 0.8420 0.2922
O ×2 at 0.8183 0.1629 0.4443
O ×2 at 0.5454 0.5283 0.6285
Volume 206.9 Å³ per formula unit, formation energy -51.92 eV per formula unit

---

### Ca3ReN4
Space group P1 (No. 1), 144 atoms in the conventional cell
Cell: a = 9.334 Å, b = 16.874 Å, c = 16.932 Å, α = 60.25 °, β = 89.66 °, γ = 89.95 °
Ca: neighbours 3 to 7 N at 2.24–3.21 Å
Re: neighbours 4 N at 1.79–2.09 Å
N: neighbours 1 Re at 1.79–2.09 Å, 3 to 5 Ca at 2.24–3.21 Å
Volume 128.6 Å³ per formula unit, formation energy -6.30 eV per formula unit

---

### PrCr2Si2C
Space group P4/mmm (No. 123), 6 atoms in the conventional cell
Cell: a = 3.993 Å, c = 5.334 Å
Pr ×1 at 0.5000 0.5000 0.0000
Cr ×2 at 0.5000 0.0000 0.5000
Si ×2 at 0.0000 0.0000 0.7707
C ×1 at 0.5000 0.5000 0.5000
Volume 85.0 Å³ per formula unit, formation energy -2.87 eV per formula unit

---

### FeTe2
Space group P-3m1 (No. 164), 3 atoms in the conventional cell
Cell: a = 3.731 Å, c = 5.735 Å
Fe ×1 at 0.0000 0.0000 0.5000
Te ×2 at 0.3333 0.6667 0.2469
Volume 69.1 Å³ per formula unit, formation energy -0.27 eV per formula unit

---

### Mg3Ni20B6
Space group Fm-3m (No. 225), 116 atoms in the conventional cell
Cell: a = 10.518 Å
Mg ×8 at 0.7500 0.2500 0.2500
Mg ×4 at 0.0000 0.5000 0.5000
Ni ×32 at 0.1148 0.6148 0.8852
Ni ×48 at 0.1703 0.5000 0.6703
B ×24 at 0.0000 0.7289 0.0000
Volume 290.9 Å³ per formula unit, formation energy -8.46 eV per formula unit

---

### Li2Ni21O42
Space group P1 (No. 1), 65 atoms in the conventional cell
Cell: a = 7.373 Å, b = 7.378 Å, c = 13.351 Å, α = 78.69 °, β = 87.89 °, γ = 65.00 °
Li: neighbours 6 O at 1.95–2.11 Å
Ni: neighbours 6 O at 1.84–2.04 Å
O: neighbours 3 Ni at 1.84–2.04 Å, 0 to 1 Li at 1.95–2.11 Å
Volume 644.6 Å³ per formula unit, formation energy -58.35 eV per formula unit


Polymorphs of LiMn3O6 (±6 kJ/mol)

a) Cm, 94.6 Å³ per formula unit, energy above the lowest 0.0 kJ/mol; a = 13.584 Å, b = 2.831 Å, c = 4.924 Å, β = 90.9 °
   Li: 6 O at 1.84–2.39 Å
   Mn: 6 O at 1.84–2.24 Å
   O: 3 Mn at 1.84–2.24 Å, 0 to 2 Li at 1.84–2.39 Å

b) C2/c, 100.6 Å³ per formula unit, energy above the lowest 8.1 kJ/mol; a = 8.069 Å, b = 8.244 Å, c = 12.740 Å, β = 108.3 °
   Li: 4 O at 1.92–1.96 Å
   Mn: 6 O at 1.88–2.12 Å
   O: 3 Mn at 1.88–2.12 Å, 0 to 1 Li at 1.92–1.96 Å

c) C2, 108.6 Å³ per formula unit, energy above the lowest 46.4 kJ/mol; a = 8.507 Å, b = 5.083 Å, c = 10.296 Å, β = 102.6 °
   Li: 4 O at 2.01 Å
   Mn: 6 O at 1.87–2.18 Å
   O: 3 Mn at 1.87–2.18 Å, 0 to 1 Li at 2.01 Å

d) C2/m, 104.6 Å³ per formula unit, energy above the lowest 37.1 kJ/mol; a = 5.112 Å, b = 8.481 Å, c = 5.149 Å, β = 110.4 °
   Li: 6 O at 2.04–2.16 Å
   Mn: 6 O at 1.87–2.19 Å, 0 to 1 Mn at 2.81 Å
   O: 3 Mn at 1.87–2.19 Å, 1 Li at 2.04–2.16 Å


Crystal structures (±5 kJ/mol per atom)

LiMnO2
Space group Pmmn (No. 59), 8 atoms in the conventional cell, origin choice 2
Cell: a = 2.805 Å, b = 4.501 Å, c = 5.728 Å
Li ×2 at 0.2500 0.2500 0.3836; neighbours 6 O at 2.03–2.25 Å
Mn ×2 at 0.2500 0.2500 0.8639; neighbours 6 O at 1.90–2.26 Å, 2 Mn at 2.80 Å
O ×2 at 0.2500 0.7500 0.3598; neighbours 2 Mn at 1.90 Å, 4 Li at 2.03–2.25 Å
O ×2 at 0.7500 0.2500 0.0995; neighbours 4 Mn at 1.95–2.26 Å, 2 Li at 2.15 Å
Volume 36.2 Å³ per formula unit, formation energy −848 kJ/mol

LiNiPO4
Space group P-1 (No. 2), 28 atoms in the conventional cell
Cell: a = 5.887 Å, b = 6.234 Å, c = 9.118 Å, α = 74.45 °, β = 84.38 °, γ = 80.97 °
Li ×2 at 0.5965 0.8825 0.7311; neighbours 4 O at 1.94–2.40 Å
Li ×2 at 0.4067 0.6152 0.3278; neighbours 3 O at 1.85–1.91 Å
Ni ×2 at 0.0192 0.0849 0.7135; neighbours 5 O at 2.00–2.08 Å
Ni ×2 at 0.8027 0.6465 0.0628; neighbours 5 O at 1.95–2.04 Å
P ×2 at 0.1634 0.7189 0.6231; neighbours 4 O at 1.54 Å
P ×2 at 0.2860 0.8192 0.0036; neighbours 4 O at 1.52–1.54 Å
O ×2 at 0.5283 0.7449 0.9462; neighbours 1 P at 1.52 Å, 1 Ni at 1.95 Å, 1 Li at 1.95 Å
O ×2 at 0.3069 0.9022 0.6313; neighbours 1 P at 1.55 Å, 1 Li at 1.98 Å, 1 Ni at 2.08 Å
O ×2 at 0.9227 0.7902 0.6912; neighbours 1 P at 1.54 Å, 1 Li at 1.94 Å, 1 Ni at 2.07 Å
O ×2 at 0.8054 0.9520 0.1027; neighbours 1 P at 1.54 Å, 2 Ni at 2.00–2.04 Å
O ×2 at 0.1330 0.6434 0.9988; neighbours 1 P at 1.54 Å, 2 Ni at 1.97–2.00 Å
O ×2 at 0.1579 0.7073 0.4573; neighbours 1 P at 1.54 Å, 1 Li at 1.91 Å, 1 Ni at 2.00 Å
O ×2 at 0.2805 0.8389 0.1682; neighbours 1 P at 1.53 Å, 2 Li at 1.85–2.40 Å, 1 Ni at 2.03 Å
O ×2 at 0.7248 0.5156 0.2871; neighbours 1 P at 1.55 Å, 1 Li at 1.91 Å, 1 Ni at 2.02 Å
Volume 79.4 Å³ per formula unit, formation energy −1495 kJ/mol

Tl2TiS4
Space group Pbca (No. 61), 56 atoms in the conventional cell
Cell: a = 6.369 Å, b = 21.796 Å, c = 9.455 Å
Ti ×8 at 0.9720 0.3703 0.3249; neighbours 6 S at 2.35–2.47 Å
Tl ×8 at 0.6773 0.4609 0.6445; neighbours 7 S at 3.02–3.41 Å
Tl ×8 at 0.4334 0.3056 0.5639; neighbours 8 S at 3.01–3.49 Å
S ×8 at 0.1174 0.4174 0.5350; neighbours 1 S at 2.09 Å, 1 Ti at 2.42 Å, 4 Tl at 3.13–3.41 Å
S ×8 at 0.6564 0.4365 0.3276; neighbours 2 Ti at 2.35–2.47 Å, 3 Tl at 3.02–3.10 Å
S ×8 at 0.7353 0.2964 0.2241; neighbours 2 Ti at 2.37–2.40 Å, 3 Tl at 3.01–3.31 Å
S ×8 at 0.9446 0.1622 0.0743; neighbours 1 S at 2.09 Å, 1 Ti at 2.47 Å, 5 Tl at 3.19–3.49 Å
Volume 164.1 Å³ per formula unit, formation energy −524 kJ/mol

NdRh2In
Space group Fm-3m (No. 225), 16 atoms in the conventional cell
Cell: a = 6.651 Å
Nd ×4 at 0.5000 0.5000 0.0000; neighbours 8 Rh at 2.88 Å, 6 In at 3.33 Å, 12 Nd at 4.70 Å
In ×4 at 0.5000 0.5000 0.5000; neighbours 8 Rh at 2.88 Å, 6 Nd at 3.33 Å
Rh ×8 at 0.7500 0.7500 0.2500; neighbours 4 In at 2.88 Å, 4 Nd at 2.88 Å, 6 Rh at 3.33 Å
Volume 73.6 Å³ per formula unit, formation energy −273 kJ/mol
Same arrangement of atoms: LuWTc2, PaPt2Cd, ErRh2Zn


Average voltages against Li, lowest structures at 0 K (±0.15 V)

composition without Li,step,Li per unit of it,voltage against Li metal (V)
Mn2P5O16,LiMn2P5O16 to Li3Mn2P5O16,1 to 3,4.07
Mn2V3O12,Li2Mn2V3O12 to Li3Mn2V3O12,2 to 3,3.76
Mn2V3O12,Li3Mn2V3O12 to Li4Mn2V3O12,3 to 4,3.36
Mn3CrO8,LiMn3CrO8 to Li2Mn3CrO8,1 to 2,4.06
Mn3CrO8,Li2Mn3CrO8 to Li4Mn3CrO8,2 to 4,2.78


Crystal structure (±0.03 eV/atom)

### Li5Mn3O8
Space group C2/m (No. 12), 32 atoms in the conventional cell
Cell: a = 10.084 Å, b = 5.629 Å, c = 5.033 Å, β = 111.28 °
Li ×4 at 0.2444 0.0000 0.9978
Li ×4 at 0.0000 0.2364 0.0000
Li ×2 at 0.0000 0.0000 0.5000
Mn ×4 at 0.2500 0.7500 0.5000
Mn ×2 at 0.0000 0.5000 0.5000
O ×4 at 0.8598 0.5000 0.7381
O ×8 at 0.1294 0.2608 0.7162
O ×4 at 0.8638 0.0000 0.7302
Volume 133.1 Å³ per formula unit, formation energy -2.174 eV/atom


Polymorphs of Li4Mn5O10 (±12 kJ/mol)

a) P1, 176.7 Å³ per formula unit, energy above the lowest 58.1 kJ/mol
   Li: 6 O at 1.98–2.36 Å
   Mn: 6 O at 1.79–2.29 Å, 0 to 2 Mn at 2.80–2.82 Å
   O: 2 to 4 Mn at 1.79–2.29 Å, 1 to 4 Li at 1.98–2.36 Å

b) P-1, 178.9 Å³ per formula unit, energy above the lowest 0.0 kJ/mol
   Li: 6 O at 2.02–2.27 Å
   Mn: 6 O at 1.88–2.28 Å, 1 to 2 Mn at 2.81 Å
   O: 3 Mn at 1.88–2.28 Å, 2 to 3 Li at 2.02–2.27 Å


Li3MnJ3O8 (R-3m), J = Cr, Fe, Co and Cu (±3 kJ/mol per atom)

compound,a (Å),c (Å),volume per formula unit (Å³),formation energy (kJ/mol)
Li3MnCr3O8,5.764,14.338,137.5,-3345
Li3MnFe3O8,5.835,14.391,141.5,-2812
Li3MnCo3O8,5.590,14.206,128.1,-2570
Li3MnCu3O8,5.738,14.330,136.2,-1908


Polymorphs of Li4Mn3O8 (±7 meV/atom)

A) R-3m, 136.5 Å³ per formula unit, energy above the lowest 16 meV/atom
   Li: 4 to 6 O at 1.87–2.12 Å
   Mn: 6 O at 1.90 Å, 4 Mn at 2.81 Å
   O: 1 to 3 Li at 1.87–2.12 Å, 2 to 3 Mn at 1.90 Å

B) R32, 134.5 Å³ per formula unit, energy above the lowest 0 meV/atom
   Li: 4 to 6 O at 1.80–2.47 Å
   Mn: 6 O at 1.83–1.98 Å
   O: 2 to 3 Mn at 1.83–1.98 Å, 2 to 3 Li at 1.80–2.47 Å